Relaxed crystal structures (computed, ±0.05 eV per atom)

Na3YSnSiP2O12
Space group Cc (No. 9), 80 atoms in the conventional cell
Cell: a = 15.572 Å, b = 9.076 Å, c = 9.032 Å, β = 124.85 °
Na ×4 at 0.2486 0.7796 0.5001; neighbours 6 O at 2.28–2.71 Å
Na ×4 at 0.5019 0.8847 0.7478; neighbours 7 O at 2.39–2.87 Å
Na ×4 at 0.8235 0.0739 0.9039; neighbours 8 O at 2.43–2.96 Å
Y ×4 at 0.3945 0.7533 0.3575; neighbours 6 O at 2.05–2.30 Å
Si ×4 at 0.3526 0.1155 0.4449; neighbours 4 O at 1.58–1.66 Å
Sn ×4 at 0.6005 0.7444 0.1434; neighbours 6 O at 2.01–2.14 Å
P ×4 at 0.5017 0.5437 0.7729; neighbours 4 O at 1.51–1.55 Å
P ×4 at 0.6459 0.0894 0.0435; neighbours 4 O at 1.51–1.56 Å
O ×4 at 0.3484 0.9395 0.4556; neighbours 1 Si at 1.60 Å, 1 Y at 2.21 Å, 2 Na at 2.32–2.39 Å
O ×4 at 0.6525 0.9182 0.0519; neighbours 1 P at 1.56 Å, 1 Sn at 2.14 Å, 3 Na at 2.40–2.74 Å
O ×4 at 0.5553 0.4297 0.7241; neighbours 1 P at 1.54 Å, 1 Sn at 2.03 Å
O ×4 at 0.9443 0.9716 0.8426; neighbours 1 P at 1.51 Å, 1 Y at 2.21 Å, 1 Na at 2.43 Å
O ×4 at 0.7387 0.1471 0.2221; neighbours 1 P at 1.52 Å, 1 Y at 2.22 Å, 2 Na at 2.45–2.71 Å
O ×4 at 0.2507 0.1864 0.2592; neighbours 1 Si at 1.64 Å, 1 Sn at 2.01 Å, 2 Na at 2.34–2.46 Å
O ×4 at 0.6443 0.1288 0.8736; neighbours 1 P at 1.56 Å, 1 Sn at 2.12 Å, 2 Na at 2.69–2.87 Å
O ×4 at 0.3604 0.1959 0.6078; neighbours 1 Si at 1.58 Å, 1 Y at 2.05 Å, 1 Na at 2.62 Å
O ×4 at 0.5473 0.1402 0.0229; neighbours 1 P at 1.51 Å, 1 Y at 2.18 Å, 1 Na at 2.51 Å
O ×4 at 0.4580 0.1726 0.4570; neighbours 1 Si at 1.66 Å, 1 Sn at 2.01 Å, 2 Na at 2.41–2.96 Å
O ×4 at 0.4235 0.6379 0.6089; neighbours 1 P at 1.53 Å, 1 Y at 2.30 Å, 3 Na at 2.50–2.64 Å
O ×4 at 0.5875 0.6464 0.9205; neighbours 1 P at 1.55 Å, 1 Sn at 2.10 Å, 2 Na at 2.28–2.55 Å
Volume 261.9 Å³ per formula unit, formation energy -54.54 eV per formula unit

Fe4Zn9
Space group Cm (No. 8), 52 atoms in the conventional cell
Cell: a = 8.883 Å, b = 12.589 Å, c = 7.700 Å, β = 124.89 °
Zn ×4 at 0.9437 0.6086 0.3350; neighbours 9 Zn at 2.56–2.79 Å, 3 Fe at 2.58–2.62 Å
Zn ×2 at 0.8394 0.5000 0.5667; neighbours 8 Zn at 2.57–2.79 Å, 5 Fe at 2.62–3.26 Å
Zn ×4 at 0.0281 0.3279 0.7084; neighbours 10 Zn at 2.57–2.95 Å, 3 Fe at 2.66–2.80 Å
Zn ×4 at 0.0196 0.6753 0.0708; neighbours 7 Zn at 2.55–2.88 Å, 4 Fe at 2.55–2.76 Å
Zn ×4 at 0.8798 0.8103 0.3356; neighbours 8 Zn at 2.56–2.95 Å, 3 Fe at 2.57–2.66 Å
Zn ×4 at 0.7030 0.3628 0.6921; neighbours 8 Zn at 2.54–2.90 Å, 3 Fe at 2.58–2.70 Å
Zn ×2 at 0.2013 0.5000 0.3488; neighbours 10 Zn at 2.55–2.90 Å, 3 Fe at 2.56–2.77 Å
Zn ×2 at 0.1934 0.5000 0.6891; neighbours 4 Fe at 2.53–2.57 Å, 8 Zn at 2.58–2.72 Å
Zn ×4 at 0.1588 0.1745 0.9844; neighbours 7 Zn at 2.54–2.88 Å, 6 Fe at 2.57–3.15 Å
Zn ×2 at 0.4834 0.5000 0.3382; neighbours 6 Zn at 2.55–2.85 Å, 7 Fe at 2.57–3.14 Å
Zn ×4 at 0.2970 0.3236 0.6172; neighbours 8 Zn at 2.58–2.85 Å, 3 Fe at 2.61–2.74 Å
Fe ×2 at 0.8483 0.5000 0.9963; neighbours 3 Fe at 2.47–2.66 Å, 10 Zn at 2.55–3.26 Å
Fe ×4 at 0.1695 0.1696 0.3399; neighbours 2 Fe at 2.47–2.54 Å, 10 Zn at 2.57–2.80 Å
Fe ×2 at 0.1329 0.5000 0.9776; neighbours 8 Zn at 2.56–2.77 Å, 3 Fe at 2.56–2.61 Å
Fe ×2 at 0.6407 0.5000 0.1439; neighbours 6 Fe at 2.47–2.66 Å, 6 Zn at 2.57–2.67 Å
Fe ×4 at 0.3761 0.3772 0.0054; neighbours 5 Fe at 2.47–3.14 Å, 8 Zn at 2.54–3.15 Å
Fe ×2 at 0.5094 0.5000 0.7620; neighbours 4 Fe at 2.47–3.14 Å, 9 Zn at 2.53–3.14 Å
Volume 176.6 Å³ per formula unit, formation energy 0.54 eV per formula unit

OsSbSe
Space group P2_1/c (No. 14), 12 atoms in the conventional cell
Cell: a = 6.357 Å, b = 6.299 Å, c = 6.400 Å, β = 112.74 °
Sb ×4 at 0.6453 0.3647 0.3792; neighbours 3 Os at 2.62–2.66 Å, 1 Se at 2.71 Å
Os ×4 at 0.7870 0.9942 0.3008; neighbours 3 Se at 2.44–2.47 Å, 3 Sb at 2.62–2.66 Å
Se ×4 at 0.8487 0.6327 0.1846; neighbours 3 Os at 2.44–2.47 Å, 1 Sb at 2.71 Å
Volume 59.1 Å³ per formula unit, formation energy -0.76 eV per formula unit

Mg3Mn3As4O16
Space group P2_1/c (No. 14), 52 atoms in the conventional cell
Cell: a = 8.466 Å, b = 5.165 Å, c = 16.128 Å, β = 112.09 °
Mg ×4 at 0.6873 0.5534 0.2115; neighbours 5 O at 1.92–2.23 Å
Mg ×2 at 0.0000 0.5000 0.5000; neighbours 6 O at 1.98–2.21 Å
Mn ×4 at 0.8015 0.4876 0.6249; neighbours 5 O at 2.09–2.17 Å
Mn ×2 at 0.5000 0.0000 0.5000; neighbours 4 O at 2.06–2.10 Å
As ×4 at 0.9635 0.9910 0.3537; neighbours 4 O at 1.64–1.72 Å
As ×4 at 0.5818 0.4961 0.3918; neighbours 4 O at 1.64–1.73 Å
O ×4 at 0.1830 0.4046 0.2474; neighbours 1 As at 1.70 Å, 1 Mn at 2.09 Å, 1 Mg at 2.09 Å
O ×4 at 0.2506 0.9409 0.0135; neighbours 1 As at 1.67 Å, 1 Mg at 2.07 Å, 1 Mn at 2.12 Å
O ×4 at 0.6066 0.4171 0.2992; neighbours 1 As at 1.64 Å, 1 Mg at 1.92 Å
O ×4 at 0.8426 0.4096 0.1505; neighbours 1 As at 1.72 Å, 1 Mg at 2.05 Å, 1 Mn at 2.10 Å
O ×4 at 0.4903 0.7132 0.8901; neighbours 1 As at 1.69 Å, 1 Mn at 2.06 Å, 1 Mg at 2.23 Å
O ×4 at 0.9208 0.6822 0.9280; neighbours 1 As at 1.64 Å, 1 Mg at 1.98 Å
O ×4 at 0.4289 0.2877 0.4009; neighbours 1 As at 1.73 Å, 1 Mg at 2.09 Å, 2 Mn at 2.10–2.17 Å
O ×4 at 0.0224 0.6873 0.6270; neighbours 1 As at 1.69 Å, 1 Mn at 2.12 Å, 1 Mg at 2.21 Å
Volume 326.7 Å³ per formula unit, formation energy -54.44 eV per formula unit